Relaxed crystal structures (computed, machine-learned potential, ±0.05 eV/atom)

### K3GdB6H24
Space group P2_1/c (No. 14), 68 atoms in the conventional cell
Cell: a = 7.610 Å, b = 8.116 Å, c = 13.578 Å, β = 123.85 °
K ×4 at 0.7534 0.4226 0.2384; neighbours 15 H at 2.63–3.36 Å, 5 B at 3.04–3.54 Å
K ×2 at 0.0000 0.5000 0.0000; neighbours 18 H at 2.59–3.43 Å, 6 B at 3.11–3.22 Å
Gd ×2 at 0.5000 0.0000 0.0000; neighbours 12 H at 2.29–2.34 Å, 6 B at 2.78–2.80 Å
B ×4 at 0.2700 0.2939 0.9378; neighbours 4 H at 1.21–1.23 Å, 1 Gd at 2.80 Å, 2 K at 3.11–3.25 Å
B ×4 at 0.4035 0.5293 0.2692; neighbours 4 H at 1.21–1.23 Å, 1 Gd at 2.80 Å, 3 K at 3.04–3.39 Å
B ×4 at 0.1333 0.6725 0.4328; neighbours 4 H at 1.21–1.24 Å, 1 Gd at 2.78 Å, 3 K at 3.16–3.54 Å
H ×4 at 0.0795 0.2828 0.8856; neighbours 1 B at 1.21 Å, 2 K at 2.63–2.72 Å
H ×4 at 0.3262 0.2280 0.8780; neighbours 1 B at 1.23 Å, 1 Gd at 2.34 Å, 1 K at 3.14 Å
H ×4 at 0.3527 0.2247 0.0346; neighbours 1 B at 1.23 Å, 1 Gd at 2.32 Å, 2 K at 3.18–3.32 Å
H ×4 at 0.3289 0.4360 0.9571; neighbours 1 B at 1.21 Å, 3 K at 2.63–3.36 Å
H ×4 at 0.3265 0.4117 0.2040; neighbours 1 B at 1.21 Å, 2 K at 2.59–3.01 Å
H ×4 at 0.5733 0.4841 0.3576; neighbours 1 B at 1.23 Å, 1 Gd at 2.30 Å, 1 K at 2.69 Å
H ×4 at 0.2853 0.5736 0.2996; neighbours 1 B at 1.23 Å, 1 Gd at 2.34 Å, 2 K at 2.87–3.43 Å
H ×4 at 0.4372 0.6445 0.2250; neighbours 1 B at 1.21 Å, 3 K at 2.87–3.23 Å
H ×4 at 0.0981 0.6880 0.5088; neighbours 1 B at 1.21 Å, 2 K at 2.62–3.09 Å
H ×4 at 0.9987 0.7343 0.3391; neighbours 1 B at 1.21 Å, 3 K at 2.98–3.07 Å
H ×4 at 0.1437 0.5240 0.4179; neighbours 1 B at 1.23 Å, 1 Gd at 2.29 Å, 1 K at 2.72 Å
H ×4 at 0.3057 0.7367 0.4671; neighbours 1 B at 1.24 Å, 1 Gd at 2.31 Å, 2 K at 2.98–3.37 Å
Volume 348.3 Å³ per formula unit, formation energy -0.371 eV/atom

---

### GdIr3B2
Space group P6/mmm (No. 191), 6 atoms in the conventional cell
Cell: a = 5.453 Å, c = 3.098 Å
Gd ×1 at 0.0000 0.0000 0.5000; neighbours 2 Gd at 3.10 Å, 12 Ir at 3.14 Å, 6 B at 3.15 Å
B ×2 at 0.3333 0.6667 0.5000; neighbours 6 Ir at 2.21 Å, 3 Gd at 3.15 Å
Ir ×3 at 0.0000 0.5000 0.0000; neighbours 4 B at 2.21 Å, 6 Ir at 2.73–3.10 Å, 4 Gd at 3.14 Å
Volume 79.8 Å³ per formula unit, formation energy -0.643 eV/atom

---

### LaGdB12
Space group P4/mmm (No. 123), 14 atoms in the conventional cell
Cell: a = 4.115 Å, c = 8.229 Å
La ×1 at 0.5000 0.5000 0.5000; neighbours 24 B at 3.03 Å, 2 Gd at 4.11 Å, 4 La at 4.11 Å
Gd ×1 at 0.5000 0.5000 0.0000; neighbours 24 B at 3.01 Å, 2 La at 4.11 Å, 4 Gd at 4.11 Å
B ×8 at 0.6993 0.0000 0.2480; neighbours 5 B at 1.64–1.76 Å, 2 Gd at 3.01 Å, 2 La at 3.03 Å
B ×2 at 0.0000 0.0000 0.3994; neighbours 5 B at 1.66–1.76 Å, 4 La at 3.03 Å
B ×2 at 0.0000 0.0000 0.9013; neighbours 5 B at 1.63–1.74 Å, 4 Gd at 3.02 Å
Volume 139.3 Å³ per formula unit, formation energy -0.512 eV/atom

---

### La4GdSc15B20O60
Space group C2 (No. 5), 200 atoms in the conventional cell
Cell: a = 11.981 Å, b = 9.790 Å, c = 18.722 Å, β = 93.10 °
La ×4 at 0.6029 1.0000 0.1965; neighbours 12 O at 2.45–3.33 Å
La ×4 at 0.2006 0.0006 0.3993; neighbours 12 O at 2.46–3.29 Å
Gd ×2 at 0.5000 0.5002 0.0000; neighbours 8 O at 2.36–3.21 Å
Sc ×4 at 0.5639 0.2739 0.5811; neighbours 6 O at 2.05–2.13 Å
Sc ×4 at 0.6648 0.7749 0.7812; neighbours 6 O at 2.05–2.13 Å
Sc ×4 at 0.2651 0.7742 0.9809; neighbours 6 O at 2.08–2.12 Å
Sc ×4 at 0.3643 0.2736 0.1803; neighbours 6 O at 2.05–2.13 Å
Sc ×4 at 0.4638 0.7736 0.3805; neighbours 6 O at 2.05–2.13 Å
Sc ×4 at 0.6997 0.9507 0.3994; neighbours 6 O at 2.05–2.13 Å
Sc ×4 at 0.9014 0.9523 0.8018; neighbours 6 O at 2.05–2.13 Å
Sc ×2 at 0.5000 0.9534 0.0000; neighbours 6 O at 2.05–2.12 Å
B ×2 at 0.5000 0.9995 0.5000; neighbours 3 O at 1.38 Å
B ×4 at 0.1007 0.0001 0.7005; neighbours 3 O at 1.38 Å
B ×4 at 0.6999 0.0001 0.9001; neighbours 3 O at 1.37 Å
B ×4 at 0.1983 0.0500 0.9023; neighbours 3 O at 1.37 Å
B ×4 at 0.4005 0.0500 0.2988; neighbours 3 O at 1.37 Å
B ×2 at 0.5000 0.5497 0.5000; neighbours 3 O at 1.37 Å
B ×4 at 0.3357 0.7239 0.7205; neighbours 3 O at 1.37 Å
B ×4 at 0.4357 0.2306 0.9223; neighbours 3 O at 1.37 Å
B ×4 at 0.5348 0.7240 0.1189; neighbours 3 O at 1.37 Å
B ×4 at 0.6341 0.2230 0.3184; neighbours 3 O at 1.37 Å
B ×4 at 0.2351 0.2237 0.5198; neighbours 3 O at 1.37 Å
O ×2 at 0.5000 0.1403 0.5000; neighbours 1 B at 1.38 Å, 2 Sc at 2.12 Å
O ×4 at 0.6017 0.6407 0.7003; neighbours 1 B at 1.38 Å, 2 Sc at 2.11 Å
O ×4 at 0.6990 0.1408 0.9011; neighbours 1 B at 1.38 Å, 2 Sc at 2.11 Å
O ×4 at 0.4583 0.9293 0.5565; neighbours 1 B at 1.38 Å, 2 Sc at 2.11 Å
O ×4 at 0.5590 0.4306 0.7573; neighbours 1 B at 1.38 Å, 2 Sc at 2.11 Å
O ×4 at 0.6565 0.9275 0.9551; neighbours 1 B at 1.38 Å, 2 Sc at 2.11 Å
O ×4 at 0.2573 0.9317 0.1564; neighbours 1 B at 1.37 Å, 2 Sc at 2.10 Å
O ×4 at 0.8581 0.9292 0.3559; neighbours 1 B at 1.38 Å, 2 Sc at 2.11 Å
O ×2 at 0.5000 0.4090 0.5000; neighbours 1 B at 1.38 Å, 2 Sc at 2.12 Å, 2 La at 3.26 Å
O ×4 at 0.6020 0.9093 0.6999; neighbours 1 B at 1.38 Å, 2 Sc at 2.12 Å, 2 La at 3.21–3.33 Å
O ×4 at 0.2045 0.9098 0.8991; neighbours 1 B at 1.38 Å, 2 Sc at 2.12 Å, 1 La at 3.12 Å
O ×4 at 0.3774 0.7928 0.6636; neighbours 1 B at 1.38 Å, 2 Sc at 2.12 Å, 2 La at 3.21–3.31 Å
O ×4 at 0.4792 0.2971 0.8654; neighbours 1 B at 1.37 Å, 2 Sc at 2.12 Å, 1 Gd at 3.21 Å, 1 La at 3.26 Å
O ×4 at 0.5783 0.8006 0.0653; neighbours 1 B at 1.38 Å, 2 Sc at 2.12 Å, 1 La at 3.14 Å
O ×4 at 0.6745 0.2925 0.2612; neighbours 1 B at 1.38 Å, 2 Sc at 2.13 Å, 2 La at 3.21–3.29 Å
O ×4 at 0.7768 0.7926 0.4629; neighbours 1 B at 1.38 Å, 2 Sc at 2.13 Å, 2 La at 3.21–3.29 Å
O ×4 at 0.5329 0.6158 0.4402; neighbours 1 B at 1.37 Å, 1 Sc at 2.05 Å, 1 La at 2.46 Å
O ×4 at 0.6327 0.1182 0.6422; neighbours 1 B at 1.37 Å, 1 Sc at 2.05 Å, 1 La at 2.47 Å
O ×4 at 0.2313 0.1218 0.8444; neighbours 1 B at 1.37 Å, 1 Sc at 2.05 Å, 1 La at 2.47 Å
O ×4 at 0.8380 0.1104 0.0368; neighbours 1 B at 1.37 Å, 1 Sc at 2.08 Å, 1 Gd at 2.36 Å
O ×4 at 0.4345 0.1139 0.2385; neighbours 1 B at 1.37 Å, 1 Sc at 2.06 Å, 1 La at 2.47 Å
O ×4 at 0.5853 0.2966 0.3706; neighbours 1 B at 1.37 Å, 1 Sc at 2.06 Å, 1 La at 2.47 Å
O ×4 at 0.6850 0.7977 0.5712; neighbours 1 B at 1.37 Å, 1 Sc at 2.05 Å, 1 La at 2.46 Å
O ×4 at 0.2845 0.7974 0.7716; neighbours 1 B at 1.37 Å, 1 Sc at 2.05 Å, 1 La at 2.45 Å
O ×4 at 0.3866 0.3076 0.9733; neighbours 1 B at 1.37 Å, 1 Sc at 2.08 Å, 1 Gd at 2.36 Å
O ×4 at 0.4857 0.7932 0.1724; neighbours 1 B at 1.37 Å, 1 Sc at 2.05 Å, 1 La at 2.49 Å
O ×4 at 0.3546 0.0837 0.6801; neighbours 1 B at 1.37 Å, 1 Sc at 2.06 Å, 1 La at 2.48 Å
O ×4 at 0.4552 0.5843 0.8838; neighbours 1 B at 1.37 Å, 1 Sc at 2.08 Å, 1 Gd at 2.36 Å
O ×4 at 0.5574 0.0912 0.0755; neighbours 1 B at 1.37 Å, 1 Sc at 2.05 Å, 1 La at 2.47 Å
O ×4 at 0.1532 0.0848 0.2774; neighbours 1 B at 1.37 Å, 1 Sc at 2.05 Å, 1 La at 2.46 Å
O ×4 at 0.7546 0.0844 0.4783; neighbours 1 B at 1.37 Å, 1 Sc at 2.05 Å, 1 La at 2.47 Å
Volume 1096.3 Å³ per formula unit, formation energy -3.418 eV/atom

---

### LiGd6B3O14
Space group P2_1/c (No. 14), 96 atoms in the conventional cell
Cell: a = 8.447 Å, b = 15.614 Å, c = 12.034 Å, β = 132.31 °
Li ×4 at 0.1042 0.3895 0.9355; neighbours 4 O at 2.00–2.27 Å
Gd ×4 at 0.6654 0.5138 0.2169; neighbours 7 O at 2.29–2.43 Å
Gd ×4 at 0.1588 0.6424 0.9260; neighbours 8 O at 2.27–2.85 Å
Gd ×4 at 0.4434 0.1773 0.8039; neighbours 7 O at 2.24–2.44 Å
Gd ×4 at 0.2362 0.5045 0.4367; neighbours 7 O at 2.30–2.43 Å
Gd ×4 at 0.4137 0.6658 0.3343; neighbours 8 O at 2.23–3.15 Å
Gd ×4 at 0.9845 0.1747 0.9475; neighbours 8 O at 2.29–3.09 Å
B ×4 at 0.5425 0.8277 0.4732; neighbours 3 O at 1.37 Å
B ×4 at 0.0405 0.3065 0.7236; neighbours 3 O at 1.37–1.39 Å
B ×4 at 0.2070 0.4989 0.1440; neighbours 3 O at 1.37–1.39 Å
O ×4 at 0.1409 0.4150 0.1150; neighbours 1 B at 1.37 Å, 1 Li at 2.00 Å, 2 Gd at 2.40–2.44 Å
O ×4 at 0.2971 0.0988 0.1057; neighbours 4 Gd at 2.28–2.37 Å
O ×4 at 0.0524 0.7763 0.7243; neighbours 1 B at 1.38 Å, 1 Li at 2.27 Å, 3 Gd at 2.45–2.85 Å
O ×4 at 0.2864 0.9145 0.1229; neighbours 4 Gd at 2.29–2.35 Å
O ×4 at 0.8230 0.0511 0.2801; neighbours 1 B at 1.37 Å, 1 Li at 2.00 Å, 2 Gd at 2.32–2.41 Å
O ×4 at 0.4704 0.4112 0.4626; neighbours 4 Gd at 2.24–2.30 Å
O ×4 at 0.4881 0.4115 0.0118; neighbours 1 B at 1.37 Å, 3 Gd at 2.41–2.68 Å
O ×4 at 0.7199 0.2320 0.3772; neighbours 4 Gd at 2.23–2.34 Å
O ×4 at 0.1111 0.2483 0.6777; neighbours 1 B at 1.39 Å, 3 Gd at 2.38–2.51 Å
O ×4 at 0.3051 0.5316 0.0962; neighbours 1 B at 1.39 Å, 3 Gd at 2.30–3.15 Å
O ×4 at 0.9459 0.6080 0.2957; neighbours 1 B at 1.37 Å, 3 Gd at 2.38–2.92 Å
O ×4 at 0.0644 0.9207 0.2191; neighbours 4 Gd at 2.27–2.36 Å
O ×4 at 0.6426 0.7991 0.4261; neighbours 1 B at 1.37 Å, 1 Li at 2.13 Å, 3 Gd at 2.37–3.09 Å
O ×4 at 0.4506 0.7667 0.4975; neighbours 1 B at 1.38 Å, 3 Gd at 2.36–2.44 Å
Volume 293.4 Å³ per formula unit, formation energy -3.471 eV/atom

---

### Li3GdB2O6
Space group P2_1/c (No. 14), 48 atoms in the conventional cell
Cell: a = 8.700 Å, b = 6.366 Å, c = 10.041 Å, β = 116.94 °
Li ×4 at 0.2039 0.5621 0.1655; neighbours 4 O at 1.93–2.05 Å
Li ×4 at 0.1055 0.2566 0.9782; neighbours 4 O at 1.91–2.06 Å
Li ×4 at 0.3366 0.7795 0.0418; neighbours 4 O at 1.86–1.95 Å
Gd ×4 at 0.6824 0.9735 0.7004; neighbours 8 O at 2.31–2.63 Å
B ×4 at 0.0406 0.6632 0.8232; neighbours 3 O at 1.37–1.40 Å
B ×4 at 0.5519 0.6706 0.3935; neighbours 3 O at 1.36–1.38 Å
O ×4 at 0.8819 0.7091 0.8134; neighbours 1 B at 1.37 Å, 2 Li at 1.93–2.06 Å, 1 Gd at 2.31 Å
O ×4 at 0.8348 0.4403 0.0520; neighbours 1 B at 1.40 Å, 3 Li at 1.95–2.06 Å, 1 Gd at 2.46 Å
O ×4 at 0.5090 0.7847 0.4873; neighbours 1 B at 1.37 Å, 1 Li at 1.86 Å, 2 Gd at 2.32–2.42 Å
O ×4 at 0.4406 0.8197 0.7422; neighbours 1 B at 1.38 Å, 2 Li at 1.90–1.99 Å, 2 Gd at 2.52–2.63 Å
O ×4 at 0.0882 0.7105 0.7124; neighbours 1 B at 1.39 Å, 2 Li at 1.91–1.94 Å, 1 Gd at 2.33 Å
O ×4 at 0.2966 0.4365 0.5595; neighbours 1 B at 1.36 Å, 2 Li at 1.86–1.93 Å, 1 Gd at 2.35 Å
Volume 123.9 Å³ per formula unit, formation energy -2.903 eV/atom

* * *

Relaxed crystal structures (±5 kJ/mol per atom)

Li6GdB3O9
Space group P2_1/c (No. 14), 76 atoms in the conventional cell
Cell: a = 7.186 Å, b = 16.347 Å, c = 6.648 Å, β = 105.41 °
Li ×4 at 0.3062 0.9654 0.9437
Li ×4 at 0.1384 0.4487 0.0801
Li ×4 at 0.9287 0.5033 0.3244
Li ×4 at 0.4532 0.4704 0.8292
Li ×4 at 0.2865 0.2060 0.6339
Li ×4 at 0.5587 0.2956 0.5480
Gd ×4 at 0.9196 0.1896 0.8480
B ×4 at 0.0841 0.8654 0.6616
B ×4 at 0.5580 0.3858 0.1883
B ×4 at 0.2883 0.1199 0.0017
O ×4 at 0.9964 0.3265 0.0271
O ×4 at 0.8470 0.3157 0.6666
O ×4 at 0.3928 0.4231 0.0758
O ×4 at 0.5742 0.3027 0.2262
O ×4 at 0.7219 0.0678 0.7712
O ×4 at 0.4656 0.0874 0.0875
O ×4 at 0.2630 0.2984 0.4448
O ×4 at 0.1221 0.0730 0.9619
O ×4 at 0.9144 0.0522 0.3238
Volume 188.2 Å³ per formula unit, formation energy -5057 kJ/mol

Gd3MnB7
Space group Cmcm (No. 63), 44 atoms in the conventional cell
Cell: a = 3.445 Å, b = 15.930 Å, c = 9.352 Å
Gd ×8 at 0.0000 0.6046 0.5618
Gd ×4 at 0.5000 0.7584 0.7500
Mn ×4 at 0.5000 0.9456 0.7500
B ×4 at 0.5000 0.5380 0.7500
B ×8 at 0.0000 0.7729 0.5319
B ×8 at 0.0000 0.8700 0.8473
B ×8 at 0.0000 0.9777 0.9022
Volume 128.3 Å³ per formula unit, formation energy -627 kJ/mol

GdMnB4
Space group Pbam (No. 55), 24 atoms in the conventional cell
Cell: a = 5.933 Å, b = 11.476 Å, c = 3.432 Å
Gd ×4 at 0.3751 0.8493 0.5000
Mn ×4 at 0.8732 0.9165 0.5000
B ×4 at 0.2202 0.6834 0.0000
B ×4 at 0.0252 0.8098 0.0000
B ×4 at 0.1121 0.9540 0.0000
B ×4 at 0.1392 0.5323 0.0000
Volume 58.4 Å³ per formula unit, formation energy -374 kJ/mol

GdBN2
Space group R-3c (No. 167), 72 atoms in the conventional cell
Cell: a = 11.872 Å, c = 6.685 Å
Gd ×18 at 0.6667 0.7874 0.5833
B ×18 at 0.5455 0.3333 0.0833
N ×18 at 0.8750 0.8750 0.7500
N ×18 at 0.2445 0.2445 0.7500
Volume 45.3 Å³ per formula unit, formation energy -590 kJ/mol